## Crystal structures (computed, machine-learned potential, ±3 kJ/mol per atom)

### Co2FeV3P6O24
Space group R3 (No. 146), 108 atoms in the conventional cell
Cell: a = 8.479 Å, c = 20.326 Å
V ×3 at 0.0000 0.0000 0.6436; neighbours 6 O at 1.84–1.97 Å
V ×3 at 0.0000 0.0000 0.8566; neighbours 6 O at 1.85–1.96 Å
V ×3 at 0.0000 0.0000 0.3591; neighbours 6 O at 1.93–2.03 Å
Fe ×3 at 0.0000 0.0000 0.1436; neighbours 6 O at 1.91–2.07 Å
Co ×3 at 0.0000 0.0000 0.9990; neighbours 6 O at 2.13–2.15 Å
Co ×3 at 0.0000 0.0000 0.5017; neighbours 6 O at 2.14 Å
P ×9 at 0.3723 0.0389 0.5832; neighbours 4 O at 1.50–1.56 Å
P ×9 at 0.3343 0.3744 0.4166; neighbours 4 O at 1.52 Å
O ×9 at 0.1985 0.0024 0.3117; neighbours 1 P at 1.50 Å, 1 V at 1.93 Å
O ×9 at 0.3461 0.8441 0.5881; neighbours 1 P at 1.56 Å, 1 V at 1.96 Å, 1 Co at 2.15 Å
O ×9 at 0.4667 0.1356 0.5209; neighbours 1 P at 1.50 Å, 1 Fe at 1.91 Å
O ×9 at 0.1775 0.0125 0.5786; neighbours 1 P at 1.56 Å, 1 V at 1.97 Å, 1 Co at 2.14 Å
O ×9 at 0.0126 0.8176 0.8113; neighbours 1 P at 1.53 Å, 1 V at 1.85 Å
O ×9 at 0.5039 0.3583 0.4067; neighbours 1 P at 1.52 Å, 1 Fe at 2.07 Å, 1 Co at 2.13 Å
O ×9 at 0.1647 0.1873 0.4264; neighbours 1 P at 1.53 Å, 1 V at 2.03 Å, 1 Co at 2.14 Å
O ×9 at 0.1954 0.1815 0.6886; neighbours 1 P at 1.53 Å, 1 V at 1.84 Å
Volume 421.9 Å³ per formula unit, formation energy -8166 kJ/mol

### Co3Fe3Sb2O16
Space group Cm (No. 8), 48 atoms in the conventional cell
Cell: a = 9.722 Å, b = 5.635 Å, c = 9.028 Å, β = 90.14 °
Fe ×2 at 0.1667 0.0000 0.7858; neighbours 6 O at 1.83–1.90 Å
Fe ×4 at 0.5847 0.7517 0.2864; neighbours 6 O at 1.86–1.91 Å
Co ×4 at 0.4150 0.7539 0.7866; neighbours 6 O at 1.87–1.92 Å
Co ×2 at 0.8309 0.0000 0.2865; neighbours 6 O at 1.87–1.91 Å
Sb ×2 at 0.3390 0.0000 0.5104; neighbours 6 O at 1.95–2.05 Å
Sb ×2 at 0.6716 0.0000 0.0048; neighbours 6 O at 1.91–2.08 Å
O ×4 at 0.4219 0.7410 0.3994; neighbours 1 Fe at 1.89 Å, 1 Co at 1.91 Å, 1 Sb at 1.95 Å
O ×2 at 0.4850 0.0000 0.6666; neighbours 2 Co at 1.89 Å, 1 Sb at 2.00 Å
O ×2 at 0.3300 0.0000 0.8920; neighbours 1 Fe at 1.85 Å, 2 Co at 1.87 Å
O ×2 at 0.0017 0.0000 0.6876; neighbours 1 Fe at 1.83 Å, 2 Co at 1.89 Å
O ×2 at 0.0011 0.0000 0.1872; neighbours 2 Fe at 1.86 Å, 1 Co at 1.88 Å
O ×4 at 0.2567 0.7748 0.6644; neighbours 1 Fe at 1.89 Å, 1 Co at 1.90 Å, 1 Sb at 2.05 Å
O ×2 at 0.8441 0.0000 0.9031; neighbours 2 Co at 1.91 Å, 1 Sb at 1.91 Å
O ×2 at 0.1666 0.0000 0.3966; neighbours 2 Fe at 1.91 Å, 1 Sb at 1.96 Å
O ×4 at 0.7414 0.7747 0.1651; neighbours 1 Fe at 1.88 Å, 1 Co at 1.89 Å, 1 Sb at 2.04 Å
O ×2 at 0.6655 0.0000 0.3928; neighbours 2 Fe at 1.87 Å, 1 Co at 1.87 Å
O ×4 at 0.5819 0.7415 0.8996; neighbours 1 Fe at 1.90 Å, 1 Co at 1.92 Å, 1 Sb at 1.94 Å
O ×2 at 0.5175 0.0000 0.1635; neighbours 2 Fe at 1.90 Å, 1 Sb at 2.08 Å
Volume 247.3 Å³ per formula unit, formation energy -2927 kJ/mol

### Co3Fe2Sb3O16
Space group Cm (No. 8), 48 atoms in the conventional cell
Cell: a = 10.044 Å, b = 5.892 Å, c = 8.946 Å, β = 91.93 °
Fe ×2 at 0.8230 0.5000 0.5018; neighbours 6 O at 1.95–2.21 Å
Fe ×2 at 0.1552 0.5000 0.9898; neighbours 6 O at 1.96–2.08 Å
Co ×2 at 0.6718 0.5000 0.2097; neighbours 6 O at 1.89–1.95 Å
Co ×4 at 0.0852 0.7479 0.7095; neighbours 6 O at 1.86–1.94 Å
Sb ×4 at 0.9206 0.7480 0.2155; neighbours 6 O at 1.95–2.01 Å
Sb ×2 at 0.3351 0.5000 0.7124; neighbours 6 O at 1.97–2.01 Å
O ×4 at 0.9192 0.7530 0.5998; neighbours 1 Co at 1.91 Å, 1 Fe at 1.97 Å, 1 Sb at 1.98 Å
O ×2 at 0.9890 0.5000 0.3451; neighbours 2 Sb at 1.97 Å, 1 Fe at 2.21 Å
O ×2 at 0.8295 0.5000 0.0960; neighbours 1 Co at 1.91 Å, 2 Sb at 2.01 Å
O ×2 at 0.5119 0.5000 0.3242; neighbours 1 Co at 1.93 Å, 2 Sb at 1.98 Å
O ×2 at 0.5102 0.5000 0.8187; neighbours 2 Co at 1.94 Å, 1 Sb at 1.97 Å
O ×4 at 0.7592 0.7164 0.3338; neighbours 1 Co at 1.89 Å, 1 Sb at 1.97 Å, 1 Fe at 2.06 Å
O ×2 at 0.3350 0.5000 0.0992; neighbours 2 Sb at 1.99 Å, 1 Fe at 2.03 Å
O ×2 at 0.6581 0.5000 0.6106; neighbours 2 Co at 1.89 Å, 1 Fe at 1.95 Å
O ×4 at 0.2350 0.7231 0.8361; neighbours 1 Co at 1.86 Å, 1 Sb at 2.01 Å, 1 Fe at 2.08 Å
O ×2 at 0.1596 0.5000 0.6000; neighbours 2 Co at 1.92 Å, 1 Sb at 2.00 Å
O ×4 at 0.0812 0.7555 0.0994; neighbours 1 Sb at 1.95 Å, 1 Co at 1.95 Å, 1 Fe at 1.96 Å
O ×2 at 0.0206 0.5000 0.8183; neighbours 2 Co at 1.88 Å, 1 Fe at 2.01 Å
Volume 264.6 Å³ per formula unit, formation energy -3055 kJ/mol

### Sr2CoFeO6
Space group P4/mmm (No. 123), 10 atoms in the conventional cell
Cell: a = 3.790 Å, c = 7.695 Å
Sr ×2 at 0.0000 0.0000 0.7508; neighbours 12 O at 2.68–2.70 Å
Fe ×1 at 0.5000 0.5000 0.0000; neighbours 6 O at 1.87–1.90 Å
Co ×1 at 0.5000 0.5000 0.5000; neighbours 6 O at 1.90–1.98 Å
O ×2 at 0.0000 0.5000 0.0000; neighbours 2 Fe at 1.90 Å, 4 Sr at 2.70 Å
O ×2 at 0.0000 0.5000 0.5000; neighbours 2 Co at 1.90 Å, 4 Sr at 2.70 Å
O ×2 at 0.5000 0.5000 0.7571; neighbours 1 Fe at 1.87 Å, 1 Co at 1.98 Å, 4 Sr at 2.68 Å
Volume 110.5 Å³ per formula unit, formation energy -2008 kJ/mol

### Sr5CoFe4O10
Space group P4/mmm (No. 123), 20 atoms in the conventional cell
Cell: a = 3.973 Å, c = 17.184 Å
Sr ×2 at 0.0000 0.0000 0.0982; neighbours 8 O at 2.61–2.65 Å
Sr ×2 at 0.0000 0.0000 0.2991; neighbours 8 O at 2.62–2.64 Å
Sr ×1 at 0.0000 0.0000 0.5000; neighbours 8 O at 2.63 Å
Fe ×2 at 0.5000 0.5000 0.1993; neighbours 4 O at 1.99 Å
Fe ×2 at 0.5000 0.5000 0.3998; neighbours 4 O at 1.99 Å
Co ×1 at 0.5000 0.5000 0.0000; neighbours 4 O at 1.99 Å
O ×2 at 0.5000 0.0000 0.0000; neighbours 2 Co at 1.99 Å, 4 Sr at 2.61 Å
O ×4 at 0.5000 0.0000 0.1999; neighbours 2 Fe at 1.99 Å, 4 Sr at 2.62–2.65 Å
O ×4 at 0.5000 0.0000 0.3999; neighbours 2 Fe at 1.99 Å, 4 Sr at 2.63 Å
Volume 271.3 Å³ per formula unit, formation energy -4369 kJ/mol

### Sr2CoFeO6
Space group C2/c (No. 15), 40 atoms in the conventional cell
Cell: a = 9.410 Å, b = 5.392 Å, c = 9.422 Å, β = 110.49 °
Sr ×8 at 0.1251 0.7569 0.6252; neighbours 12 O at 2.65–2.81 Å
Fe ×4 at 0.0000 0.7484 0.2500; neighbours 6 O at 1.83–1.99 Å
Co ×4 at 0.7500 0.2500 0.0000; neighbours 6 O at 1.81–2.02 Å
O ×8 at 0.3717 0.0217 0.6254; neighbours 1 Co at 1.81 Å, 1 Fe at 1.99 Å, 4 Sr at 2.66–2.81 Å
O ×8 at 0.8762 0.9803 0.1254; neighbours 1 Fe at 1.83 Å, 1 Co at 1.98 Å, 4 Sr at 2.65–2.75 Å
O ×8 at 0.1183 0.2654 0.6298; neighbours 1 Fe at 1.85 Å, 1 Co at 2.02 Å, 4 Sr at 2.65–2.74 Å
Volume 112.0 Å³ per formula unit, formation energy -2007 kJ/mol

### Sr8CoFe7O24
Space group Pm-3m (No. 221), 40 atoms in the conventional cell
Cell: a = 7.630 Å
Sr ×8 at 0.2494 0.7506 0.7506; neighbours 12 O at 2.69 Å
Fe ×3 at 0.0000 0.5000 0.5000; neighbours 6 O at 1.90 Å
Fe ×3 at 0.0000 0.5000 0.0000; neighbours 6 O at 1.89–1.91 Å
Fe ×1 at 0.5000 0.5000 0.5000; neighbours 6 O at 1.91 Å
Co ×1 at 0.0000 0.0000 0.0000; neighbours 6 O at 1.93 Å
O ×6 at 0.2498 0.5000 0.5000; neighbours 2 Fe at 1.91 Å, 4 Sr at 2.70 Å
O ×12 at 0.2506 0.5000 0.0000; neighbours 2 Fe at 1.90 Å, 4 Sr at 2.70 Å
O ×6 at 0.2524 0.0000 0.0000; neighbours 1 Fe at 1.89 Å, 1 Co at 1.93 Å, 4 Sr at 2.69 Å
Volume 444.1 Å³ per formula unit, formation energy -8533 kJ/mol

### Sr2CoFeO6
Space group Fm-3m (No. 225), 40 atoms in the conventional cell
Cell: a = 7.610 Å
Sr ×8 at 0.2500 0.2500 0.2500; neighbours 12 O at 2.69 Å
Fe ×4 at 0.0000 0.5000 0.0000; neighbours 6 O at 1.89 Å
Co ×4 at 0.0000 0.0000 0.0000; neighbours 6 O at 1.91 Å
O ×24 at 0.0000 0.0000 0.2512; neighbours 1 Fe at 1.89 Å, 1 Co at 1.91 Å, 4 Sr at 2.69 Å
Volume 110.2 Å³ per formula unit, formation energy -2004 kJ/mol


## Crystal structures (±0.7 kcal/mol per atom)

Sr2CoFeO6
Space group I4/mmm (No. 139), 20 atoms in the conventional cell
Cell: a = 5.461 Å, c = 7.523 Å
Sr ×4 at 0.5000 0.0000 0.2500; neighbours 12 O at 2.70–2.73 Å
Fe ×2 at 0.5000 0.5000 0.5000; neighbours 6 O at 1.86–1.98 Å
Co ×2 at 0.5000 0.5000 0.0000; neighbours 6 O at 1.78–2.01 Å
O ×4 at 0.0000 0.0000 0.7372; neighbours 1 Co at 1.78 Å, 1 Fe at 1.98 Å, 4 Sr at 2.73 Å
O ×8 at 0.2598 0.7402 0.5000; neighbours 1 Fe at 1.86 Å, 1 Co at 2.01 Å, 4 Sr at 2.70 Å
Volume 112.2 Å³ per formula unit, formation energy -479 kcal/mol
Same arrangement of atoms: K2CuTiF6, Sr2SnNbO6, K2NaRuF6, K2LiNiF6

Sr12Co8Y4Fe8O43
Space group Pm (No. 6), 75 atoms in the conventional cell
Cell: a = 7.751 Å, b = 15.070 Å, c = 7.811 Å, β = 90.16 °
Sr ×2 at 0.4863 0.1220 0.5014; neighbours 11 O at 2.56–3.37 Å
Sr ×2 at 0.4946 0.1290 0.9999; neighbours 11 O at 2.54–2.89 Å
Sr ×2 at 0.5030 0.3683 0.9981; neighbours 10 O at 2.56–2.82 Å
Sr ×2 at 0.9815 0.6188 0.9852; neighbours 11 O at 2.53–3.28 Å
Sr ×2 at 0.9984 0.6306 0.5010; neighbours 10 O at 2.54–2.90 Å
Sr ×2 at 0.0080 0.8683 0.5008; neighbours 10 O at 2.56–2.88 Å
Y ×2 at 0.5105 0.3524 0.5062; neighbours 9 O at 2.29–2.65 Å
Y ×2 at 0.0113 0.8470 0.0002; neighbours 10 O at 2.32–2.88 Å
Fe ×2 at 0.2521 0.2536 0.2515; neighbours 6 O at 1.93–2.13 Å
Fe ×2 at 0.2519 0.2510 0.7476; neighbours 6 O at 1.95–2.10 Å
Fe ×2 at 0.7523 0.7539 0.7507; neighbours 6 O at 1.95–2.08 Å
Fe ×2 at 0.7518 0.7521 0.2493; neighbours 6 O at 1.94–2.11 Å
Co ×1 at 0.7487 0.0000 0.2617; neighbours 4 O at 1.81–1.90 Å
Co ×1 at 0.7474 0.0000 0.7397; neighbours 4 O at 1.81–1.89 Å
Co ×1 at 0.2394 0.5000 0.7562; neighbours 4 O at 1.80–1.91 Å
Co ×1 at 0.2399 0.5000 0.2378; neighbours 4 O at 1.80–1.90 Å
Co ×1 at 0.2576 0.0000 0.2551; neighbours 5 O at 1.86–2.08 Å
Co ×1 at 0.2548 0.0000 0.7498; neighbours 5 O at 1.86–1.96 Å
Co ×1 at 0.7258 0.5000 0.7242; neighbours 5 O at 1.83–2.12 Å
Co ×1 at 0.7527 0.5000 0.2414; neighbours 4 O at 1.81–1.93 Å
O ×2 at 0.2466 0.2614 1.0000; neighbours 2 Fe at 1.97 Å, 1 Y at 2.45 Å, 3 Sr at 2.56–2.77 Å
O ×2 at 0.2980 0.3869 0.7081; neighbours 1 Co at 1.80 Å, 1 Fe at 2.10 Å, 1 Y at 2.34 Å, 3 Sr at 2.78–3.28 Å
O ×2 at 0.3074 0.3899 0.2960; neighbours 1 Co at 1.80 Å, 1 Fe at 2.13 Å, 1 Y at 2.34 Å, 2 Sr at 2.80–2.90 Å
O ×1 at 0.5066 0.0000 0.7676; neighbours 2 Co at 1.88–1.96 Å, 4 Sr at 2.66–2.78 Å
O ×1 at 0.5054 0.0000 0.2372; neighbours 2 Co at 1.89–1.93 Å, 4 Sr at 2.69–2.77 Å
O ×2 at 0.5022 0.2354 0.7457; neighbours 2 Fe at 1.95 Å, 3 Sr at 2.55–2.81 Å, 1 Y at 2.57 Å
O ×2 at 0.5021 0.2353 0.2528; neighbours 2 Fe at 1.94 Å, 3 Sr at 2.54–2.82 Å, 1 Y at 2.65 Å
O ×2 at 0.7467 0.7646 0.4991; neighbours 2 Fe at 1.96 Å, 1 Y at 2.54 Å, 3 Sr at 2.56–2.81 Å
O ×2 at 0.8019 0.8874 0.7986; neighbours 1 Co at 1.81 Å, 1 Fe at 2.08 Å, 1 Y at 2.34 Å, 3 Sr at 2.84–3.37 Å
O ×2 at 0.8035 0.8876 0.2023; neighbours 1 Co at 1.81 Å, 1 Fe at 2.11 Å, 1 Y at 2.34 Å, 2 Sr at 2.83–2.88 Å
O ×1 at 0.7898 0.0000 0.5010; neighbours 2 Co at 1.89 Å, 4 Sr at 2.61–2.99 Å
O ×2 at 0.7063 0.3845 0.2877; neighbours 1 Co at 1.81 Å, 1 Fe at 2.11 Å, 1 Y at 2.34 Å, 3 Sr at 2.76–3.19 Å
O ×2 at 0.7175 0.3784 0.7195; neighbours 1 Co at 1.83 Å, 1 Fe at 2.03 Å, 1 Y at 2.34 Å, 3 Sr at 2.75–2.91 Å
O ×2 at 0.7560 0.2585 0.0007; neighbours 2 Fe at 1.95 Å, 1 Y at 2.54 Å, 3 Sr at 2.55–2.81 Å
O ×1 at 0.9983 0.5000 0.2763; neighbours 2 Co at 1.90–1.92 Å, 4 Sr at 2.64–2.90 Å
O ×2 at 0.0012 0.7322 0.2420; neighbours 2 Fe at 1.96 Å, 3 Sr at 2.54–2.88 Å, 1 Y at 2.56 Å
O ×2 at 0.0019 0.7366 0.7555; neighbours 2 Fe at 1.95 Å, 3 Sr at 2.53–2.81 Å, 1 Y at 2.54 Å
O ×1 at 0.0435 0.0000 0.0002; neighbours 1 O at 1.48 Å, 2 Y at 2.32 Å
O ×1 at 0.2694 0.5000 0.9980; neighbours 2 Co at 1.89 Å, 4 Sr at 2.69–2.86 Å
O ×2 at 0.2068 0.8797 0.7659; neighbours 1 Co at 1.86 Å, 1 Fe at 2.01 Å, 1 Y at 2.43 Å, 3 Sr at 2.58–3.00 Å
O ×2 at 0.2053 0.8805 0.2309; neighbours 1 Co at 1.86 Å, 1 Fe at 2.06 Å, 1 Y at 2.40 Å, 3 Sr at 2.61–3.03 Å
O ×2 at 0.2573 0.7538 0.4987; neighbours 2 Fe at 1.93 Å, 1 Y at 2.53 Å, 3 Sr at 2.58–2.73 Å
O ×1 at 0.2339 0.0000 0.5062; neighbours 2 Co at 1.91–1.97 Å, 4 Sr at 2.65–2.69 Å
O ×1 at 0.2344 0.0000 0.9900; neighbours 1 O at 1.48 Å, 2 Co at 1.88–2.08 Å, 2 Sr at 2.80 Å, 2 Y at 2.88 Å
O ×1 at 0.5669 0.5000 0.5467; neighbours 1 Co at 1.85 Å, 2 Y at 2.29 Å
O ×1 at 0.7259 0.5000 0.9951; neighbours 2 Co at 1.93–2.12 Å, 4 Sr at 2.63–2.67 Å
O ×1 at 0.9952 0.5000 0.7233; neighbours 2 Co at 1.91–2.09 Å, 4 Sr at 2.63–2.72 Å
Volume 912.4 Å³ per formula unit, formation energy -4103 kcal/mol

CoFeTa4O12
Space group Cmmm (No. 65), 36 atoms in the conventional cell
Cell: a = 6.694 Å, b = 6.713 Å, c = 9.143 Å
Ta ×4 at 0.5000 0.0000 0.6687; neighbours 6 O at 1.97–2.00 Å
Ta ×4 at 0.0000 0.0000 0.1697; neighbours 6 O at 1.96–2.00 Å
Fe ×2 at 0.5000 0.0000 0.0000; neighbours 6 O at 2.08–2.14 Å
Co ×2 at 0.0000 0.0000 0.5000; neighbours 6 O at 2.09–2.11 Å
O ×4 at 0.1892 0.0000 0.0000; neighbours 2 Ta at 2.00 Å, 1 Fe at 2.08 Å
O ×4 at 0.5000 0.8114 0.5000; neighbours 2 Ta at 2.00 Å, 1 Co at 2.09 Å
O ×8 at 0.2042 0.0000 0.6764; neighbours 2 Ta at 1.96–1.98 Å, 1 Co at 2.11 Å
O ×8 at 0.5000 0.7942 0.1785; neighbours 2 Ta at 1.97 Å, 1 Fe at 2.14 Å
Volume 205.4 Å³ per formula unit, formation energy -1135 kcal/mol